Relaxed crystal structures (calculated, ±0.7 kcal/mol per atom)

### MgV6O5F19
Space group P1 (No. 1), 31 atoms in the conventional cell
Cell: a = 4.808 Å, b = 5.454 Å, c = 14.645 Å, α = 81.35 °, β = 88.84 °, γ = 89.11 °
Mg ×1; neighbours 5 F at 1.93–1.99 Å, 1 O at 2.29 Å
V ×1; neighbours 2 O at 1.57–2.29 Å, 4 F at 1.72–1.88 Å
V ×1; neighbours 1 O at 1.60 Å, 5 F at 1.73–2.16 Å
V ×1; neighbours 4 F at 1.69–1.96 Å, 2 O at 1.89–2.01 Å
V ×1; neighbours 2 O at 1.63–2.36 Å, 4 F at 1.76–1.98 Å
V ×1; neighbours 5 F at 1.71–1.94 Å, 1 O at 2.11 Å
V ×1; neighbours 2 O at 1.64–1.67 Å, 4 F at 1.73–2.34 Å
O ×1; neighbours 2 V at 1.67–1.89 Å
O ×1; neighbours 2 V at 1.64–2.01 Å
O ×1; neighbours 2 V at 1.63–2.29 Å, 1 Mg at 2.29 Å
O ×1; neighbours 2 V at 1.57–2.36 Å
O ×1; neighbours 2 V at 1.60–2.11 Å
F ×1; neighbours 2 V at 1.88–1.98 Å
F ×1; neighbours 2 V at 1.85–2.17 Å
F ×1; neighbours 1 V at 1.72 Å
F ×1; neighbours 1 V at 1.73 Å
F ×1; neighbours 1 V at 1.86 Å, 1 Mg at 1.98 Å
F ×1; neighbours 1 V at 1.74 Å
F ×1; neighbours 1 V at 1.69 Å
F ×1; neighbours 1 V at 1.92 Å, 1 Mg at 1.93 Å
F ×1; neighbours 2 V at 1.91–1.93 Å
F ×1; neighbours 2 V at 1.80–2.16 Å
F ×1; neighbours 2 V at 1.96–2.34 Å, 1 Mg at 1.99 Å
F ×1; neighbours 1 V at 1.76 Å
F ×1; neighbours 1 V at 1.72 Å
F ×1; neighbours 1 V at 1.86 Å, 1 Mg at 1.95 Å
F ×1; neighbours 1 V at 1.71 Å
F ×1; neighbours 1 V at 1.73 Å
F ×1; neighbours 1 V at 1.85 Å, 1 Mg at 1.98 Å
F ×1; neighbours 2 V at 1.88–1.97 Å
F ×1; neighbours 2 V at 1.92–1.94 Å
Volume 379.6 Å³ per formula unit, formation energy −1998 kcal/mol

### MgV6O5F19
Space group P1 (No. 1), 31 atoms in the conventional cell
Cell: a = 5.219 Å, b = 5.314 Å, c = 14.381 Å, α = 100.60 °, β = 90.07 °, γ = 90.89 °
Mg ×1; neighbours 5 F at 1.87–2.00 Å
V ×1; neighbours 2 O at 1.57–2.19 Å, 4 F at 1.72–1.89 Å
V ×1; neighbours 1 O at 1.59 Å, 5 F at 1.73–2.16 Å
V ×1; neighbours 2 O at 1.63–1.70 Å, 4 F at 1.73–2.20 Å
V ×1; neighbours 2 O at 1.61–2.40 Å, 4 F at 1.77–1.98 Å
V ×1; neighbours 5 F at 1.71–1.95 Å, 1 O at 2.11 Å
V ×1; neighbours 4 F at 1.69–2.01 Å, 2 O at 1.85–2.02 Å
O ×1; neighbours 2 V at 1.70–1.85 Å
O ×1; neighbours 2 V at 1.63–2.02 Å
O ×1; neighbours 2 V at 1.61–2.19 Å
O ×1; neighbours 2 V at 1.57–2.40 Å
O ×1; neighbours 2 V at 1.59–2.11 Å
F ×1; neighbours 2 V at 1.89–1.98 Å
F ×1; neighbours 2 V at 1.85–2.20 Å
F ×1; neighbours 1 V at 1.72 Å
F ×1; neighbours 1 V at 1.74 Å
F ×1; neighbours 1 V at 1.88 Å, 1 Mg at 1.94 Å
F ×1; neighbours 1 V at 1.73 Å
F ×1; neighbours 1 V at 1.73 Å
F ×1; neighbours 1 Mg at 1.87 Å, 1 V at 1.93 Å
F ×1; neighbours 2 V at 1.92 Å
F ×1; neighbours 2 V at 1.80–2.16 Å
F ×1; neighbours 1 Mg at 2.00 Å, 2 V at 2.01–2.18 Å
F ×1; neighbours 1 V at 1.77 Å
F ×1; neighbours 1 V at 1.73 Å
F ×1; neighbours 1 V at 1.85 Å, 1 Mg at 2.00 Å
F ×1; neighbours 1 V at 1.71 Å
F ×1; neighbours 1 V at 1.69 Å
F ×1; neighbours 1 V at 1.89 Å, 1 Mg at 1.90 Å
F ×1; neighbours 2 V at 1.88–1.98 Å
F ×1; neighbours 2 V at 1.90–1.95 Å
Volume 392.0 Å³ per formula unit, formation energy −1999 kcal/mol

### MgV4O7F5
Space group P1 (No. 1), 17 atoms in the conventional cell
Cell: a = 5.176 Å, b = 5.502 Å, c = 7.113 Å, α = 93.01 °, β = 90.70 °, γ = 91.49 °
Mg ×1; neighbours 3 O at 1.95–2.29 Å, 3 F at 1.97–2.09 Å
V ×1; neighbours 3 O at 1.62–2.22 Å, 3 F at 1.93–2.11 Å
V ×1; neighbours 3 O at 1.60–2.41 Å, 3 F at 1.94–2.02 Å
V ×1; neighbours 4 O at 1.61–2.26 Å, 2 F at 1.95–2.04 Å
V ×1; neighbours 4 O at 1.63–2.33 Å, 2 F at 1.98–2.02 Å
O ×1; neighbours 2 V at 1.91 Å, 1 Mg at 1.95 Å
O ×1; neighbours 2 V at 1.62–2.26 Å
O ×1; neighbours 2 V at 1.60–2.33 Å
O ×1; neighbours 2 V at 1.84 Å, 1 Mg at 2.01 Å
O ×1; neighbours 2 V at 1.63–2.41 Å, 1 Mg at 2.29 Å
O ×1; neighbours 2 V at 1.61–2.22 Å
O ×1; neighbours 2 V at 1.67–2.02 Å
F ×1; neighbours 2 V at 1.98–2.02 Å, 1 Mg at 2.09 Å
F ×1; neighbours 2 V at 1.93–1.95 Å
F ×1; neighbours 2 V at 1.94–1.96 Å
F ×1; neighbours 1 Mg at 1.97 Å, 2 V at 2.04–2.11 Å
F ×1; neighbours 1 Mg at 2.00 Å, 2 V at 2.01 Å
Volume 202.2 Å³ per formula unit, formation energy −1047 kcal/mol

### MgV4O7F5
Space group P1 (No. 1), 17 atoms in the conventional cell
Cell: a = 5.098 Å, b = 5.347 Å, c = 7.235 Å, α = 85.84 °, β = 89.08 °, γ = 89.71 °
Mg ×1; neighbours 3 O at 1.93–2.15 Å, 3 F at 2.00–2.10 Å
V ×1; neighbours 4 O at 1.66–2.02 Å, 2 F at 2.11–2.13 Å
V ×1; neighbours 4 O at 1.63–2.26 Å, 2 F at 1.94–2.04 Å
V ×1; neighbours 3 O at 1.63–1.96 Å, 3 F at 1.90–2.15 Å
V ×1; neighbours 3 O at 1.60–2.22 Å, 3 F at 1.90–2.01 Å
O ×1; neighbours 2 V at 1.63–2.22 Å
O ×1; neighbours 2 V at 1.85–2.02 Å, 1 Mg at 1.93 Å
O ×1; neighbours 2 V at 1.66–2.10 Å
O ×1; neighbours 2 V at 1.73–1.96 Å, 1 Mg at 2.15 Å
O ×1; neighbours 2 V at 1.60–2.26 Å
O ×1; neighbours 2 V at 1.79–1.89 Å, 1 Mg at 2.01 Å
O ×1; neighbours 2 V at 1.63–1.93 Å
F ×1; neighbours 2 V at 1.93–2.15 Å, 1 Mg at 2.10 Å
F ×1; neighbours 1 Mg at 2.00 Å, 2 V at 2.01–2.13 Å
F ×1; neighbours 2 V at 1.90–1.94 Å
F ×1; neighbours 2 V at 1.90–2.11 Å
F ×1; neighbours 2 V at 2.01–2.04 Å, 1 Mg at 2.03 Å
Volume 196.7 Å³ per formula unit, formation energy −1064 kcal/mol